## Li2Fe3GO8, G = Ti, V, Mn and Ni, space group P6_3mc (No. 186) (computed, machine-learned potential, ±0.03 eV per atom)

compound,a (Å),c (Å),energy of formation (eV per formula unit)
Li2Fe3TiO8,5.823,9.405,-29.09
Li2Fe3VO8,5.859,9.379,-27.68
Li2Fe3MnO8,5.799,9.265,-24.78
Li2Fe3NiO8,5.619,9.402,-21.45


## Crystal structures (±0.05 eV/atom)

### LiFe3O4
Space group P2/m (No. 10), 8 atoms in the conventional cell
Cell: a = 5.121 Å, b = 2.990 Å, c = 5.139 Å, β = 108.32 °
Li ×1 at 0.5000 0.5000 0.0000; neighbours 6 O at 2.10–2.18 Å
Fe ×1 at 0.5000 0.0000 0.5000; neighbours 6 O at 2.10–2.11 Å
Fe ×1 at 0.0000 0.5000 0.5000; neighbours 6 O at 2.06 Å
Fe ×1 at 0.0000 0.0000 0.0000; neighbours 6 O at 2.05–2.14 Å
O ×2 at 0.2322 0.0000 0.7403; neighbours 4 Fe at 2.05–2.11 Å, 2 Li at 2.18 Å
O ×2 at 0.7465 0.5000 0.7421; neighbours 5 Fe at 2.06–2.14 Å, 1 Li at 2.10 Å
Volume 74.7 Å³ per formula unit, formation energy -1.683 eV/atom

---

### HoSn2
Space group Cmcm (No. 63), 12 atoms in the conventional cell
Cell: a = 4.359 Å, b = 16.087 Å, c = 4.279 Å
Ho ×4 at 0.5000 0.0989 0.7500; neighbours 10 Sn at 3.11–3.40 Å, 6 Ho at 3.83–4.36 Å
Sn ×4 at 0.5000 0.4365 0.7500; neighbours 2 Sn at 2.96 Å, 6 Ho at 3.11–3.40 Å
Sn ×4 at 0.0000 0.2482 0.7500; neighbours 4 Sn at 3.05 Å, 4 Ho at 3.24–3.26 Å
Volume 75.0 Å³ per formula unit, formation energy -0.712 eV/atom